# Crystal structures (calculated, machine-learned potential, ±0.03 eV/atom)

### Sr2Cu2TmBi2O8
Space group C2/m (No. 12), 30 atoms in the conventional cell
Cell: a = 29.908 Å, b = 3.790 Å, c = 3.789 Å, β = 94.71 °
Sr ×4 at 0.6133 0.5000 0.0715; neighbours 9 O at 2.57–2.77 Å
Tm ×2 at 0.0000 0.0000 0.0000; neighbours 8 O at 2.37 Å
Cu ×4 at 0.9480 0.5000 0.4669; neighbours 5 O at 1.90–2.44 Å
Bi ×4 at 0.7967 0.5000 0.3080; neighbours 3 O at 2.09–2.24 Å
O ×4 at 0.5477 0.0000 0.0303; neighbours 2 Cu at 1.90 Å, 2 Tm at 2.37 Å, 2 Sr at 2.72 Å
O ×4 at 0.5477 0.5000 0.5310; neighbours 2 Cu at 1.90 Å, 2 Tm at 2.37 Å, 2 Sr at 2.72 Å
O ×4 at 0.6979 0.5000 0.0027; neighbours 2 Bi at 2.24 Å, 1 Sr at 2.57 Å
O ×4 at 0.8663 0.5000 0.4252; neighbours 1 Bi at 2.09 Å, 1 Cu at 2.44 Å, 4 Sr at 2.72–2.77 Å
Volume 214.0 Å³ per formula unit, formation energy -2.032 eV/atom

---

### Sr2Cu2YBi2O8
Space group C2/m (No. 12), 30 atoms in the conventional cell
Cell: a = 29.972 Å, b = 3.795 Å, c = 3.798 Å, β = 94.73 °
Sr ×4 at 0.6135 0.5000 0.5718; neighbours 9 O at 2.57–2.78 Å
Y ×2 at 0.0000 0.0000 0.5000; neighbours 8 O at 2.39 Å
Cu ×4 at 0.9472 0.5000 0.9663; neighbours 5 O at 1.90–2.43 Å
Bi ×4 at 0.7966 0.5000 0.8075; neighbours 3 O at 2.09–2.24 Å
O ×4 at 0.5485 0.5000 0.0317; neighbours 2 Cu at 1.90 Å, 2 Y at 2.39 Å, 2 Sr at 2.71 Å
O ×4 at 0.5486 0.0000 0.5310; neighbours 2 Cu at 1.90 Å, 2 Y at 2.39 Å, 2 Sr at 2.71 Å
O ×4 at 0.6981 0.5000 0.5017; neighbours 2 Bi at 2.24 Å, 1 Sr at 2.57 Å
O ×4 at 0.8659 0.5000 0.9249; neighbours 1 Bi at 2.09 Å, 1 Cu at 2.43 Å, 4 Sr at 2.73–2.78 Å
Volume 215.3 Å³ per formula unit, formation energy -2.041 eV/atom

---

### CuBi2Te2O
Space group P4/mmm (No. 123), 6 atoms in the conventional cell
Cell: a = 3.217 Å, c = 15.930 Å
Cu ×1 at 0.0000 0.0000 0.0000; neighbours 2 Te at 2.44 Å, 4 Cu at 3.22 Å
Bi ×2 at 0.0000 0.0000 0.6287; neighbours 1 O at 2.05 Å, 1 Te at 3.47 Å
Te ×2 at 0.0000 0.0000 0.1535; neighbours 1 Cu at 2.44 Å, 4 Te at 3.22 Å, 1 Bi at 3.47 Å
O ×1 at 0.0000 0.0000 0.5000; neighbours 2 Bi at 2.05 Å
Volume 164.9 Å³ per formula unit, formation energy -0.068 eV/atom

---

### CuBiTeO
Space group P4/nmm (No. 129), 8 atoms in the conventional cell, origin choice 2
Cell: a = 4.004 Å, c = 9.510 Å
Cu ×2 at 0.2500 0.7500 0.5000; neighbours 4 Te at 2.65 Å, 4 Cu at 2.83 Å
Bi ×2 at 0.2500 0.2500 0.8729; neighbours 4 O at 2.34 Å, 4 Te at 3.36 Å
Te ×2 at 0.2500 0.2500 0.3182; neighbours 4 Cu at 2.65 Å, 4 Bi at 3.36 Å
O ×2 at 0.2500 0.7500 0.0000; neighbours 4 Bi at 2.34 Å
Volume 76.2 Å³ per formula unit, formation energy -0.598 eV/atom

---

### Cu9Bi2Ti12O36
Space group P-3 (No. 147), 59 atoms in the conventional cell
Cell: a = 10.423 Å, c = 6.415 Å
Ti ×3 at 0.5000 0.0000 0.0000; neighbours 6 O at 1.95 Å
Ti ×6 at 0.8417 0.6834 0.3357; neighbours 6 O at 1.87–2.08 Å
Ti ×1 at 0.0000 0.0000 0.0000; neighbours 6 O at 1.95 Å
Ti ×2 at 0.3333 0.6667 0.3142; neighbours 6 O at 1.89–2.02 Å
Cu ×6 at 0.8322 0.6650 0.8382; neighbours 4 O at 1.95–1.96 Å
Cu ×3 at 0.5000 0.0000 0.5000; neighbours 4 O at 1.97 Å
Bi ×2 at 0.3333 0.6667 0.7838; neighbours 12 O at 2.33–2.88 Å
O ×6 at 0.9558 0.7315 0.5865; neighbours 2 Ti at 1.90–1.91 Å, 1 Cu at 1.96 Å
O ×6 at 0.2927 0.4043 0.9132; neighbours 2 Ti at 1.95–2.02 Å, 1 Cu at 1.95 Å, 1 Bi at 2.68 Å
O ×6 at 0.6261 0.0710 0.2489; neighbours 2 Ti at 1.96–2.03 Å, 1 Cu at 1.97 Å, 1 Bi at 2.56 Å
O ×6 at 0.5082 0.1934 0.4855; neighbours 1 Cu at 1.98 Å, 2 Ti at 2.02–2.08 Å, 1 Bi at 2.33 Å
O ×6 at 0.8360 0.8538 0.8312; neighbours 2 Ti at 1.87–1.95 Å, 1 Cu at 1.95 Å
O ×6 at 0.1712 0.5233 0.1570; neighbours 2 Ti at 1.89–1.96 Å, 1 Cu at 1.95 Å, 1 Bi at 2.88 Å
Volume 603.5 Å³ per formula unit, formation energy -2.358 eV/atom

---

### Cu2BiVO6
Space group P2_1/c (No. 14), 120 atoms in the conventional cell
Cell: a = 13.441 Å, b = 7.798 Å, c = 16.204 Å, β = 116.62 °
V ×4 at 0.6238 0.5247 0.3163; neighbours 4 O at 1.66–1.77 Å
V ×4 at 0.2699 0.9749 0.4599; neighbours 4 O at 1.66–1.78 Å
V ×4 at 0.0379 0.4941 0.3452; neighbours 4 O at 1.68–1.76 Å
Cu ×4 at 0.1313 0.1870 0.0562; neighbours 5 O at 1.92–2.28 Å
Cu ×4 at 0.4743 0.1827 0.3987; neighbours 5 O at 1.94–2.26 Å
Cu ×4 at 0.8023 0.7907 0.7322; neighbours 4 O at 1.92–1.97 Å
Cu ×4 at 0.7931 0.1950 0.7397; neighbours 4 O at 1.93–1.96 Å
Cu ×4 at 0.8601 0.3183 0.4485; neighbours 5 O at 1.93–2.25 Å
Cu ×4 at 0.4799 0.8218 0.3950; neighbours 5 O at 1.93–2.21 Å
Bi ×4 at 0.6530 0.4865 0.5602; neighbours 6 O at 2.20–2.76 Å
Bi ×4 at 0.9669 0.0136 0.3800; neighbours 6 O at 2.22–2.82 Å
Bi ×4 at 0.6652 0.5132 0.7866; neighbours 5 O at 2.16–2.60 Å
O ×4 at 0.2327 0.4988 0.8403; neighbours 1 V at 1.78 Å, 2 Cu at 1.93 Å
O ×4 at 0.0467 0.6780 0.6967; neighbours 1 V at 1.69 Å, 1 Cu at 1.93 Å, 1 Bi at 2.68 Å
O ×4 at 0.2335 0.7237 0.9749; neighbours 1 V at 1.67 Å, 1 Cu at 2.25 Å, 1 Bi at 2.76 Å
O ×4 at 0.5688 0.1246 0.8566; neighbours 1 V at 1.66 Å, 1 Cu at 2.26 Å
O ×4 at 0.6539 0.3215 0.6710; neighbours 2 Cu at 1.96–1.98 Å, 2 Bi at 2.20–2.35 Å
O ×4 at 0.7985 0.8796 0.5101; neighbours 1 V at 1.66 Å, 1 Cu at 2.28 Å
O ×4 at 0.0404 0.3296 0.6984; neighbours 1 V at 1.68 Å, 1 Cu at 1.92 Å
O ×4 at 0.4336 0.0067 0.3044; neighbours 1 V at 1.76 Å, 2 Cu at 1.94 Å
O ×4 at 0.8556 0.9852 0.1858; neighbours 1 V at 1.72 Å, 2 Bi at 2.58–2.82 Å
O ×4 at 0.4149 0.5046 0.0288; neighbours 1 V at 1.77 Å, 2 Cu at 1.99 Å
O ×4 at 0.9938 0.1728 0.5021; neighbours 2 Cu at 1.97 Å, 2 Bi at 2.22–2.27 Å
O ×4 at 0.6577 0.6740 0.6705; neighbours 2 Cu at 1.97 Å, 2 Bi at 2.23–2.29 Å
O ×4 at 0.5937 0.7790 0.8416; neighbours 1 V at 1.68 Å, 1 Cu at 2.21 Å, 1 Bi at 2.60 Å
O ×4 at 0.1823 0.3395 0.1603; neighbours 2 Cu at 1.92–1.94 Å, 2 Bi at 2.16–2.26 Å
O ×4 at 0.7700 0.9969 0.8656; neighbours 1 V at 1.77 Å, 2 Cu at 1.97 Å
O ×4 at 0.4976 0.1728 0.0030; neighbours 2 Cu at 1.93 Å, 2 Bi at 2.24–2.32 Å
O ×4 at 0.0874 0.0080 0.9656; neighbours 1 V at 1.76 Å, 2 Cu at 1.92–1.93 Å
O ×4 at 0.1885 0.8357 0.6559; neighbours 2 Cu at 1.93 Å, 2 Bi at 2.24 Å
Volume 126.5 Å³ per formula unit, formation energy -1.497 eV/atom

---

### Cu2BiV2O8
Space group P1 (No. 1), 13 atoms in the conventional cell
Cell: a = 3.031 Å, b = 6.736 Å, c = 7.521 Å, α = 95.37 °, β = 100.58 °, γ = 96.22 °
V ×1 at 0.6865 0.1611 0.4545; neighbours 6 O at 1.64–2.41 Å
V ×1 at 0.4433 0.5115 0.1903; neighbours 6 O at 1.69–2.52 Å
Cu ×1 at 0.1431 0.7916 0.5405; neighbours 5 O at 1.91–2.23 Å
Cu ×1 at 0.6761 0.5208 0.8255; neighbours 6 O at 1.97–2.26 Å
Bi ×1 at 0.1159 0.0279 0.9360; neighbours 3 O at 2.16–2.51 Å
O ×1 at 0.2105 0.0024 0.3506; neighbours 2 V at 1.71–2.22 Å, 1 Cu at 2.13 Å
O ×1 at 0.8867 0.0145 0.6450; neighbours 1 V at 1.86 Å, 1 Cu at 1.93 Å, 1 Bi at 2.16 Å
O ×1 at 0.8688 0.6495 0.1214; neighbours 2 V at 1.69–2.07 Å, 1 Cu at 2.26 Å
O ×1 at 0.1832 0.3648 0.9400; neighbours 1 V at 2.02 Å, 2 Cu at 2.06–2.09 Å, 1 Bi at 2.25 Å
O ×1 at 0.1919 0.6948 0.7734; neighbours 3 Cu at 1.91–1.98 Å, 1 Bi at 2.51 Å
O ×1 at 0.7515 0.3066 0.2523; neighbours 3 V at 1.80–2.52 Å
O ×1 at 0.4472 0.3240 0.5690; neighbours 2 V at 1.64–2.41 Å, 1 Cu at 2.19 Å
O ×1 at 0.4686 0.6305 0.4014; neighbours 1 V at 1.69 Å, 2 Cu at 1.91–2.23 Å
Volume 149.0 Å³ per formula unit, formation energy -1.579 eV/atom

---

### Cu2BiVO6
Space group C2/m (No. 12), 120 atoms in the conventional cell
Cell: a = 16.255 Å, b = 7.781 Å, c = 13.444 Å, β = 116.78 °
V ×4 at 0.3459 0.0000 0.0386; neighbours 4 O at 1.69–1.75 Å
V ×4 at 0.5408 0.5000 0.7311; neighbours 4 O at 1.66–1.79 Å
V ×4 at 0.6844 0.0000 0.3754; neighbours 4 O at 1.67–1.77 Å
Cu ×8 at 0.4459 0.1846 0.8637; neighbours 5 O at 1.92–2.20 Å
Cu ×8 at 0.1027 0.1808 0.5219; neighbours 5 O at 1.94–2.19 Å
Cu ×8 at 0.7633 0.2013 0.2020; neighbours 4 O at 1.92–1.97 Å
Bi ×4 at 0.4389 0.0000 0.3467; neighbours 5 O at 2.23–2.55 Å
Bi ×4 at 0.2857 0.5000 0.6656; neighbours 4 O at 2.18–2.27 Å
Bi ×4 at 0.6198 0.5000 0.0320; neighbours 7 O at 2.24–2.83 Å
O ×4 at 0.1945 0.0000 0.5669; neighbours 1 V at 1.76 Å, 2 Cu at 1.94 Å
O ×8 at 0.1706 0.6743 0.6558; neighbours 2 Cu at 1.97 Å, 2 Bi at 2.23–2.27 Å
O ×8 at 0.3034 0.8249 0.9572; neighbours 1 V at 1.69 Å, 1 Cu at 1.93 Å, 1 Bi at 2.79 Å
O ×8 at 0.6514 0.8231 0.4176; neighbours 1 V at 1.67 Å, 1 Cu at 2.19 Å
O ×4 at 0.6363 0.0000 0.2279; neighbours 1 V at 1.77 Å, 2 Cu at 1.97 Å
O ×4 at 0.0000 0.3288 0.5000; neighbours 2 Cu at 1.94 Å, 2 Bi at 2.27 Å
O ×4 at 0.8146 0.5000 0.1450; neighbours 1 V at 1.72 Å, 2 Bi at 2.55–2.83 Å
O ×4 at 0.5000 0.6716 0.0000; neighbours 2 Cu at 1.98 Å, 2 Bi at 2.24 Å
O ×4 at 0.5341 0.0000 0.9116; neighbours 1 V at 1.75 Å, 2 Cu at 1.92 Å
O ×8 at 0.6585 0.6615 0.1856; neighbours 2 Cu at 1.93 Å, 2 Bi at 2.18–2.25 Å
O ×4 at 0.4722 0.5000 0.5851; neighbours 1 V at 1.77 Å, 2 Cu at 1.99 Å
O ×4 at 0.1609 0.0000 0.7677; neighbours 1 V at 1.79 Å, 2 Cu at 1.92 Å
O ×8 at 0.4813 0.3232 0.2154; neighbours 1 V at 1.66 Å, 1 Cu at 2.20 Å
Volume 126.5 Å³ per formula unit, formation energy -1.495 eV/atom